Relaxed crystal structures (calculated, from a machine-learned potential, ±0.05 eV per atom)

### Pt4O9F24
Space group P1 (No. 1), 37 atoms in the conventional cell
Cell: a = 8.202 Å, b = 8.429 Å, c = 9.654 Å, α = 102.40 °, β = 114.35 °, γ = 103.14 °
Pt ×1 at 0.0808 0.5114 0.5293
Pt ×1 at 0.9622 0.9881 0.9829
Pt ×1 at 0.4562 0.9748 0.4727
Pt ×1 at 0.4698 0.5314 0.0831
O ×1 at 0.9719 0.0007 0.4362
O ×1 at 0.5352 0.4819 0.4611
O ×1 at 0.6741 0.5034 0.5749
O ×1 at 0.9020 0.0215 0.3167
O ×1 at 0.2771 0.3086 0.8675
O ×1 at 0.4732 0.8720 0.0295
O ×1 at 0.3201 0.1866 0.8251
O ×1 at 0.6371 0.4290 0.7226
O ×1 at 0.9693 0.5692 0.2141
F ×1 at 0.6469 0.5688 0.0016
F ×1 at 0.5729 0.3809 0.1738
F ×1 at 0.6417 0.7212 0.2712
F ×1 at 0.6973 0.0698 0.4874
F ×1 at 0.3514 0.8631 0.2508
F ×1 at 0.8591 0.3189 0.3824
F ×1 at 0.2242 0.1079 0.0847
F ×1 at 0.9274 0.1818 0.0869
F ×1 at 0.9375 0.6563 0.5114
F ×1 at 0.5137 0.7820 0.5130
F ×1 at 0.1164 0.5366 0.3287
F ×1 at 0.9350 0.0640 0.8083
F ×1 at 0.9925 0.9094 0.1623
F ×1 at 0.0469 0.4748 0.7001
F ×1 at 0.3979 0.1685 0.4336
F ×1 at 0.2230 0.3634 0.5432
F ×1 at 0.9937 0.7917 0.8798
F ×1 at 0.7000 0.8663 0.8802
F ×1 at 0.3066 0.6974 0.6763
F ×1 at 0.5564 0.0912 0.6935
F ×1 at 0.2114 0.8815 0.4566
F ×1 at 0.8120 0.4510 0.8342
F ×1 at 0.3478 0.7053 0.9785
F ×1 at 0.2875 0.4922 0.1579
Volume 555.2 Å³ per formula unit, formation energy -20.31 eV per formula unit

---

### WP2O8
Space group Pnma (No. 62), 44 atoms in the conventional cell
Cell: a = 16.554 Å, b = 5.151 Å, c = 6.604 Å
P ×4 at 0.8323 0.2500 0.2102
P ×4 at 0.4225 0.2500 0.9049
W ×4 at 0.3723 0.7500 0.6219
O ×4 at 0.7553 0.2500 0.3246
O ×4 at 0.9915 0.7500 0.3620
O ×8 at 0.3724 0.0142 0.8245
O ×8 at 0.6571 0.5105 0.5783
O ×4 at 0.9052 0.2500 0.3601
O ×4 at 0.9720 0.7500 0.9255
Volume 140.8 Å³ per formula unit, formation energy -25.26 eV per formula unit

---

### CoH8Se2Cl2O8
Space group P2_1/c (No. 14), 42 atoms in the conventional cell
Cell: a = 5.137 Å, b = 17.822 Å, c = 6.388 Å, β = 108.05 °
Co ×2 at 0.5000 0.5000 0.5000
H ×4 at 0.3962 0.8502 0.3302
H ×4 at 0.6976 0.3706 0.6310
H ×4 at 0.2856 0.9962 0.3377
H ×4 at 0.9404 0.4142 0.5713
Se ×4 at 0.2003 0.6945 0.9077
Cl ×4 at 0.0430 0.4082 0.0842
O ×4 at 0.2614 0.9031 0.9765
O ×4 at 0.4096 0.0324 0.3066
O ×4 at 0.2437 0.0625 0.0890
O ×4 at 0.3783 0.7102 0.1668
Volume 278.1 Å³ per formula unit, formation energy -12.05 eV per formula unit

---

Relaxed crystal structure (±0.03 eV per atom)

### Li3BiO3
Space group I4_1 (No. 80), 112 atoms in the conventional cell
Cell: a = 13.836 Å, c = 7.231 Å
Li ×8 at 0.9637 0.5964 0.9844; neighbours 4 O at 1.96–2.28 Å
Li ×8 at 0.1376 0.7340 0.2647; neighbours 3 O at 1.84–1.91 Å
Li ×8 at 0.9891 0.7893 0.1624; neighbours 4 O at 1.90–1.99 Å
Li ×8 at 0.8652 0.7609 0.9242; neighbours 3 O at 1.84–1.91 Å
Li ×8 at 0.0689 0.9411 0.1076; neighbours 3 O at 1.93–2.03 Å
Li ×8 at 0.0038 0.8934 0.4509; neighbours 3 O at 1.91–1.99 Å
Bi ×8 at 0.8919 0.7027 0.4642; neighbours 5 O at 2.04–2.87 Å
Bi ×8 at 0.0874 0.7713 0.7587; neighbours 4 O at 2.05–2.62 Å
O ×8 at 0.4230 0.0584 0.9616; neighbours 4 Li at 1.93–2.03 Å, 1 Bi at 2.04 Å
O ×8 at 0.9590 0.6977 0.7903; neighbours 2 Li at 1.84–1.98 Å, 2 Bi at 2.06–2.54 Å
O ×8 at 0.8791 0.7029 0.1630; neighbours 4 Li at 1.89–2.28 Å, 2 Bi at 2.19–2.87 Å
O ×8 at 0.1110 0.8073 0.0466; neighbours 4 Li at 1.88–1.99 Å, 1 Bi at 2.17 Å
O ×8 at 0.0314 0.7538 0.4140; neighbours 3 Li at 1.84–1.99 Å, 2 Bi at 2.09–2.62 Å
O ×8 at 0.0318 0.9057 0.7080; neighbours 3 Li at 1.91–2.02 Å, 1 Bi at 2.05 Å
Volume 86.5 Å³ per formula unit, formation energy -12.12 eV per formula unit